# Crystal structures (computed, from a machine-learned potential, ±0.05 eV/atom)

TbCuGe
Space group P-6m2 (No. 187), 3 atoms in the conventional cell
Cell: a = 4.172 Å, c = 3.786 Å
Tb ×1; neighbours 6 Cu at 3.06 Å, 6 Ge at 3.06 Å, 8 Tb at 3.79–4.17 Å
Cu ×1; neighbours 3 Ge at 2.41 Å, 6 Tb at 3.06 Å
Ge ×1; neighbours 3 Cu at 2.41 Å, 6 Tb at 3.06 Å
Volume 57.1 Å³ per formula unit, formation energy -0.724 eV/atom
Same arrangement of atoms: SmPdSi, CaAgP, CeNiSi, CeNiAs

---

Ca3Ir4Si4
Space group I-43m (No. 217), 22 atoms in the conventional cell
Cell: a = 7.400 Å
Ca ×6; neighbours 8 Si at 3.03–3.58 Å, 8 Ir at 3.04–3.93 Å, 4 Ca at 3.70 Å
Si ×8; neighbours 4 Ir at 2.28–2.43 Å, 6 Ca at 3.03–3.58 Å
Ir ×8; neighbours 4 Si at 2.28–2.43 Å, 3 Ir at 2.88 Å, 6 Ca at 3.04–3.93 Å
Volume 202.6 Å³ per formula unit, formation energy -0.803 eV/atom
Same arrangement of atoms: Eu3Ir4Ge4, Sr3Ir4Ga4

---

Gd3NTe2O
Space group Pnma (No. 62), 28 atoms in the conventional cell
Cell: a = 13.323 Å, b = 4.056 Å, c = 12.069 Å
Gd ×4; neighbours 3 O at 2.29 Å, 1 N at 2.33 Å, 5 Te at 3.43–4.08 Å
Gd ×4; neighbours 1 O at 2.23 Å, 2 N at 2.31 Å, 4 Te at 3.23–3.55 Å
Gd ×4; neighbours 1 N at 2.15 Å, 5 Te at 3.06–3.24 Å
Te ×4; neighbours 8 Gd at 3.06–4.08 Å
Te ×4; neighbours 6 Gd at 3.10–3.44 Å
N ×4; neighbours 4 Gd at 2.15–2.33 Å
O ×4; neighbours 4 Gd at 2.23–2.30 Å
Volume 163.1 Å³ per formula unit, formation energy -2.270 eV/atom